Crystal structures (calculated, machine-learned potential, ±0.7 kcal/mol per atom)

Rb2CuInF6
Space group Fm-3m (No. 225), 40 atoms in the conventional cell
Cell: a = 8.576 Å
Rb ×8 at 0.2500 0.7500 0.2500
In ×4 at 0.5000 0.0000 0.5000
Cu ×4 at 0.5000 0.0000 0.0000
F ×24 at 0.2401 0.5000 0.5000
Volume 157.7 Å³ per formula unit, formation energy -600 kcal/mol
Same arrangement of atoms: Cs2NaYBr6, MgLa2ZrO6, K2AgLuCl6, Rb2KScBr6

---

K2CuF4
Space group I4_1/acd (No. 142), 56 atoms in the conventional cell, origin choice 2
Cell: a = 5.810 Å, c = 25.302 Å
K ×16 at 0.0000 0.2500 0.3038
Cu ×8 at 0.0000 0.2500 0.1250
F ×16 at 0.7306 0.5194 0.1250
F ×16 at 0.0000 0.2500 0.2017
Volume 106.7 Å³ per formula unit, formation energy -415 kcal/mol
Same arrangement of atoms: Sr2CoO4

---

K2CuF4
Space group Cmmm (No. 65), 14 atoms in the conventional cell
Cell: a = 4.481 Å, b = 11.827 Å, c = 3.794 Å
K ×4 at 0.5000 0.3483 0.0000
Cu ×2 at 0.5000 0.0000 0.5000
F ×2 at 0.0000 0.0000 0.5000
F ×2 at 0.0000 0.5000 0.0000
F ×4 at 0.5000 0.1620 0.5000
Volume 100.5 Å³ per formula unit, formation energy -407 kcal/mol